Crystal structures of LiNdSn (calculated, ±7 meV/atom)

a) P6_3mc, 72.9 Å³ per formula unit, energy above the lowest 0 meV/atom; a = 9.391 Å, c = 7.635 Å
   Li (0.333, 0.167, 0.788): 3 Sn at 2.72–2.75 Å, 6 Nd at 3.15–3.50 Å
   Li (0.667, 0.333, 0.179): 4 Sn at 2.73–3.17 Å, 6 Nd at 3.21–3.50 Å
   Nd (0.022, 0.511, 0.995): 6 Li at 3.21–3.50 Å, 6 Sn at 3.25–3.39 Å, 8 Nd at 3.83–5.01 Å
   Nd (0.000, 0.000, 0.998): 6 Li at 3.15–3.50 Å, 6 Sn at 3.23–3.41 Å, 8 Nd at 3.82–4.70 Å
   Sn (0.334, 0.167, 0.227): 3 Li at 2.73–2.75 Å, 6 Nd at 3.23–3.41 Å
   Sn (0.667, 0.333, 0.764): 4 Li at 2.72–3.17 Å, 6 Nd at 3.25–3.39 Å
b) F-43m, 72.9 Å³ per formula unit, energy above the lowest 179 meV/atom; a = 6.630 Å
   Li (0.500, 0.500, 0.500): 4 Sn at 2.87 Å, 4 Nd at 2.87 Å
   Nd (0.250, 0.750, 0.250): 4 Li at 2.87 Å, 6 Sn at 3.32 Å, 12 Nd at 4.69 Å
   Sn (0.250, 0.250, 0.250): 4 Li at 2.87 Å, 6 Nd at 3.32 Å


Relaxed crystal structure (±0.05 eV/atom)

### Nd2Ni2Sn
Space group Immm (No. 71), 10 atoms in the conventional cell
Cell: a = 4.338 Å, b = 5.670 Å, c = 8.478 Å
Nd ×4 at 0.5000 0.5000 0.2962; neighbours 6 Ni at 2.99–3.03 Å, 4 Sn at 3.32 Å, 8 Nd at 3.45–5.02 Å
Ni ×4 at 0.0000 0.7154 0.5000; neighbours 1 Ni at 2.44 Å, 2 Sn at 2.70 Å, 6 Nd at 2.99–3.03 Å
Sn ×2 at 0.5000 0.0000 0.5000; neighbours 4 Ni at 2.70 Å, 8 Nd at 3.32 Å
Volume 104.3 Å³ per formula unit, formation energy -0.619 eV/atom


Crystal structures of NdZnSn (±1.9 kJ/mol)

a) P-3m1, 72.1 Å³ per formula unit, energy above the lowest 81.0 kJ/mol; a = 4.802 Å, c = 7.219 Å
   Nd (0.000, 0.000, 0.735): 6 Zn at 3.23–3.28 Å, 6 Sn at 3.24–3.51 Å, 8 Nd at 3.40–4.80 Å
   Zn (0.333, 0.667, 0.506): 3 Zn at 2.77 Å, 6 Nd at 3.23–3.28 Å
   Sn (0.667, 0.333, 0.033): 3 Sn at 2.81 Å, 6 Nd at 3.24–3.51 Å

b) P6_3/mmc, 71.6 Å³ per formula unit, energy above the lowest 0.0 kJ/mol; a = 4.501 Å, c = 16.334 Å
   Nd (0.000, 0.000, 0.750): 6 Zn at 3.02 Å, 6 Sn at 3.40 Å, 8 Nd at 4.08–4.50 Å
   Nd (0.000, 0.000, 0.500): 6 Sn at 3.21 Å, 6 Zn at 3.63 Å, 8 Nd at 4.08–4.50 Å
   Zn (0.667, 0.333, 0.845): 3 Sn at 2.68 Å, 6 Nd at 3.02–3.63 Å
   Sn (0.667, 0.333, 0.116): 3 Zn at 2.68 Å, 6 Nd at 3.21–3.40 Å


Relaxed crystal structure (±1.2 kcal/mol per atom)

### Nd5Sn3
Space group P6_3/mcm (No. 193), 16 atoms in the conventional cell
Cell: a = 9.208 Å, c = 6.645 Å
Nd ×4 at 0.3333 0.6667 0.0000
Nd ×6 at 0.2466 0.0000 0.2500
Sn ×6 at 0.6079 0.0000 0.2500
Volume 244.0 Å³ per formula unit, formation energy −155 kcal/mol
Same arrangement of atoms: Ho5In3, Y5Sn3, Lu5Si3, Sm5Pb3


Relaxed crystal structures (±5 kJ/mol per atom)

### NdNi5Sn
Space group P6_3/mmc (No. 194), 28 atoms in the conventional cell
Cell: a = 4.879 Å, c = 19.622 Å
Nd ×2; neighbours 18 Ni at 2.82–3.18 Å, 2 Sn at 3.19 Å, 6 Nd at 4.88 Å
Nd ×2; neighbours 12 Ni at 2.94–3.19 Å, 6 Sn at 3.30 Å, 6 Nd at 4.88 Å
Ni ×2; neighbours 9 Ni at 2.48–2.82 Å, 3 Nd at 2.82 Å
Ni ×2; neighbours 9 Ni at 2.48–2.82 Å, 3 Nd at 2.82 Å
Ni ×4; neighbours 3 Ni at 2.47 Å, 4 Sn at 2.55–2.95 Å, 3 Nd at 2.94 Å
Ni ×12; neighbours 7 Ni at 2.43–2.48 Å, 2 Sn at 2.70 Å, 3 Nd at 3.18 Å
Sn ×4; neighbours 10 Ni at 2.55–2.95 Å, 4 Nd at 3.19–3.30 Å
Volume 101.1 Å³ per formula unit, formation energy -263 kJ/mol

### Ta2VTc
Space group Fm-3m (No. 225), 16 atoms in the conventional cell
Cell: a = 6.316 Å
Ta ×8; neighbours 4 Tc at 2.73 Å, 4 V at 2.73 Å, 6 Ta at 3.16 Å
V ×4; neighbours 8 Ta at 2.73 Å, 6 Tc at 3.16 Å
Tc ×4; neighbours 8 Ta at 2.73 Å, 6 V at 3.16 Å
Volume 63.0 Å³ per formula unit, formation energy -106 kJ/mol


Relaxed crystal structures (±1.2 kcal/mol per atom)

Nd3SnC
Space group Cm (No. 8), 10 atoms in the conventional cell
Cell: a = 8.894 Å, b = 8.444 Å, c = 6.128 Å, β = 94.64 °
Nd ×2 at 0.5847 0.0000 0.9898; neighbours 1 C at 2.26 Å, 2 Sn at 3.10–3.17 Å, 8 Nd at 3.57–4.84 Å
Nd ×4 at 0.2977 0.2892 0.4159; neighbours 1 C at 2.25 Å, 2 Sn at 3.10–3.17 Å, 8 Nd at 3.56–4.88 Å
Sn ×2 at 0.5106 0.0000 0.4871; neighbours 6 Nd at 3.10–3.17 Å
C ×2 at 0.8082 0.0000 0.1924; neighbours 3 Nd at 2.25 Å
Volume 229.4 Å³ per formula unit, formation energy 49 kcal/mol

Li2V3TeO8
Space group P1 (No. 1), 56 atoms in the conventional cell
Cell: a = 8.364 Å, b = 8.418 Å, c = 8.758 Å, α = 89.83 °, β = 89.96 °, γ = 89.98 °
Li ×1 at 0.8762 0.8903 0.6254; neighbours 6 O at 2.03–2.29 Å
Li ×1 at 0.7483 0.7447 0.2461; neighbours 4 O at 1.96–2.06 Å
Li ×1 at 0.7481 0.2516 0.7480; neighbours 4 O at 1.95–2.06 Å
Li ×1 at 0.6233 0.1119 0.1234; neighbours 6 O at 2.03–2.27 Å
Li ×1 at 0.3764 0.6103 0.3770; neighbours 6 O at 2.02–2.26 Å
Li ×1 at 0.2476 0.7522 0.7549; neighbours 4 O at 1.97–2.05 Å
Li ×1 at 0.2538 0.2437 0.2536; neighbours 4 O at 1.95–2.05 Å
Li ×1 at 0.1296 0.3933 0.8743; neighbours 6 O at 2.02–2.33 Å
V ×1 at 0.8823 0.6293 0.8785; neighbours 6 O at 1.90–2.27 Å
V ×1 at 0.8858 0.3751 0.1050; neighbours 6 O at 1.77–2.34 Å, 1 V at 2.75 Å
V ×1 at 0.8880 0.1085 0.3781; neighbours 6 O at 1.80–2.47 Å, 1 V at 2.80 Å
V ×1 at 0.6104 0.8915 0.8778; neighbours 6 O at 1.81–2.42 Å, 1 V at 2.81 Å
V ×1 at 0.6259 0.6277 0.6058; neighbours 6 O at 1.92–2.23 Å, 1 V at 2.80 Å
V ×1 at 0.6182 0.3703 0.3759; neighbours 6 O at 1.89–2.26 Å
V ×1 at 0.3830 0.8708 0.1246; neighbours 6 O at 1.89–2.28 Å
V ×1 at 0.3739 0.1275 0.8949; neighbours 6 O at 1.91–2.22 Å, 1 V at 2.81 Å
V ×1 at 0.3899 0.3926 0.6225; neighbours 6 O at 1.81–2.42 Å, 1 V at 2.80 Å
V ×1 at 0.1145 0.6087 0.1270; neighbours 6 O at 1.89–2.33 Å, 1 V at 2.75 Å
V ×1 at 0.1260 0.8744 0.3925; neighbours 6 O at 1.93–2.24 Å, 1 V at 2.80 Å
V ×1 at 0.1179 0.1297 0.6230; neighbours 6 O at 1.88–2.29 Å
Te ×1 at 0.9874 0.4952 0.5101; neighbours 3 O at 1.88 Å
Te ×1 at 0.5115 0.5049 0.0115; neighbours 3 O at 1.88 Å
Te ×1 at 0.4897 0.0054 0.4911; neighbours 3 O at 1.87–1.90 Å
Te ×1 at 0.0091 0.9966 0.9906; neighbours 3 O at 1.88 Å
O ×1 at 0.8902 0.1425 0.5872; neighbours 2 V at 1.85–1.93 Å, 2 Li at 2.06–2.15 Å
O ×1 at 0.8967 0.8949 0.3650; neighbours 2 V at 1.80–1.94 Å, 2 Li at 2.06–2.29 Å
O ×1 at 0.8722 0.6054 0.1125; neighbours 3 V at 1.94–2.06 Å, 1 Li at 1.96 Å
O ×1 at 0.8521 0.4056 0.8938; neighbours 2 V at 1.89–1.90 Å, 2 Li at 2.02–2.33 Å
O ×1 at 0.8679 0.1309 0.0970; neighbours 1 Te at 1.88 Å, 2 V at 2.06–2.47 Å, 1 Li at 2.06 Å
O ×1 at 0.8410 0.3159 0.3162; neighbours 3 V at 1.87–1.99 Å
O ×1 at 0.8900 0.6483 0.6381; neighbours 1 Te at 1.89 Å, 1 Li at 2.04 Å, 2 V at 2.11–2.23 Å
O ×1 at 0.8630 0.8975 0.8564; neighbours 1 Te at 1.89 Å, 1 Li at 2.03 Å, 2 V at 2.12–2.27 Å
O ×1 at 0.6377 0.1034 0.3567; neighbours 1 Te at 1.90 Å, 1 Li at 2.05 Å, 2 V at 2.10–2.26 Å
O ×1 at 0.6092 0.3520 0.1386; neighbours 1 Te at 1.89 Å, 1 Li at 2.03 Å, 2 V at 2.09–2.34 Å
O ×1 at 0.6602 0.6861 0.8194; neighbours 3 V at 1.85–1.99 Å
O ×1 at 0.6294 0.8757 0.6030; neighbours 1 Te at 1.87 Å, 1 Li at 2.08 Å, 2 V at 2.09–2.42 Å
O ×1 at 0.6454 0.5923 0.3906; neighbours 2 V at 1.89–1.92 Å, 2 Li at 1.99–2.26 Å
O ×1 at 0.6173 0.3827 0.6124; neighbours 3 V at 1.91–2.07 Å, 1 Li at 1.95 Å
O ×1 at 0.6017 0.1065 0.8653; neighbours 2 V at 1.81–1.93 Å, 2 Li at 2.01–2.27 Å
O ×1 at 0.6111 0.8587 0.0873; neighbours 2 V at 1.85–1.94 Å, 2 Li at 2.04–2.16 Å
O ×1 at 0.3913 0.3590 0.4126; neighbours 2 V at 1.86–1.93 Å, 2 Li at 2.05–2.14 Å
O ×1 at 0.3974 0.6078 0.6315; neighbours 2 V at 1.81–1.93 Å, 2 Li at 2.05–2.24 Å
O ×1 at 0.3828 0.8823 0.8887; neighbours 3 V at 1.91–2.07 Å, 1 Li at 1.97 Å
O ×1 at 0.3590 0.0935 0.1106; neighbours 2 V at 1.89–1.91 Å, 2 Li at 1.99–2.22 Å
O ×1 at 0.3722 0.3760 0.8977; neighbours 1 Te at 1.88 Å, 1 Li at 2.04 Å, 2 V at 2.09–2.42 Å
O ×1 at 0.3391 0.1872 0.6802; neighbours 3 V at 1.85–1.98 Å
O ×1 at 0.3911 0.8529 0.3639; neighbours 1 Te at 1.89 Å, 1 Li at 2.05 Å, 2 V at 2.10–2.24 Å
O ×1 at 0.3641 0.6018 0.1465; neighbours 1 Te at 1.89 Å, 1 Li at 2.02 Å, 2 V at 2.10–2.28 Å
O ×1 at 0.1370 0.3998 0.6434; neighbours 1 Te at 1.89 Å, 1 Li at 2.02 Å, 2 V at 2.12–2.29 Å
O ×1 at 0.1115 0.1464 0.8615; neighbours 1 Te at 1.90 Å, 1 Li at 2.09 Å, 2 V at 2.09–2.22 Å
O ×1 at 0.1628 0.8219 0.1810; neighbours 3 V at 1.90–1.95 Å
O ×1 at 0.1252 0.6232 0.3924; neighbours 1 Te at 1.88 Å, 1 Li at 2.11 Å, 2 V at 2.11–2.33 Å
O ×1 at 0.1441 0.9080 0.6098; neighbours 2 V at 1.88–1.93 Å, 2 Li at 2.02–2.25 Å
O ×1 at 0.1163 0.1187 0.3875; neighbours 3 V at 1.91–2.07 Å, 1 Li at 1.95 Å
O ×1 at 0.0965 0.3773 0.1280; neighbours 2 V at 1.77–1.95 Å, 2 Li at 2.05–2.24 Å
O ×1 at 0.1076 0.6393 0.9134; neighbours 2 V at 1.89–1.91 Å, 2 Li at 2.05–2.11 Å
Volume 154.2 Å³ per formula unit, formation energy -698 kcal/mol


Relaxed crystal structures (±0.05 eV/atom)

### Nd3Cu4Sn4
Space group Immm (No. 71), 22 atoms in the conventional cell
Cell: a = 4.517 Å, b = 6.951 Å, c = 14.833 Å
Nd ×2; neighbours 6 Sn at 3.08–3.21 Å, 8 Cu at 3.60 Å, 6 Nd at 4.00–4.52 Å
Nd ×4; neighbours 8 Sn at 3.18–3.69 Å, 6 Cu at 3.19–3.22 Å, 5 Nd at 3.94–4.52 Å
Cu ×8; neighbours 1 Cu at 2.57 Å, 4 Sn at 2.62–2.78 Å, 5 Nd at 3.19–3.60 Å
Sn ×4; neighbours 2 Cu at 2.62 Å, 1 Sn at 2.77 Å, 6 Nd at 3.08–3.30 Å
Sn ×4; neighbours 6 Cu at 2.69–2.78 Å, 5 Nd at 3.18–3.69 Å
Volume 232.9 Å³ per formula unit, formation energy -0.671 eV/atom

---

### Ag2GeSe3
Space group Cmc2_1 (No. 36), 24 atoms in the conventional cell
Cell: a = 12.262 Å, b = 7.273 Å, c = 6.719 Å
Ag ×8; neighbours 4 Se at 2.60–2.67 Å
Ge ×4; neighbours 4 Se at 2.31–2.47 Å
Se ×8; neighbours 1 Ge at 2.31 Å, 3 Ag at 2.60–2.67 Å
Se ×4; neighbours 2 Ge at 2.41–2.47 Å, 2 Ag at 2.65 Å
Volume 149.8 Å³ per formula unit, formation energy -0.240 eV/atom


Relaxed crystal structures (±5 kJ/mol per atom)

Sr3Nd4O9
Space group P1 (No. 1), 32 atoms in the conventional cell
Cell: a = 6.508 Å, b = 9.127 Å, c = 10.501 Å, α = 67.91 °, β = 80.10 °, γ = 72.81 °
Sr ×1 at 0.5620 0.1671 0.8577
Sr ×1 at 0.8275 0.3198 0.4554
Sr ×1 at 0.0387 0.3650 0.0838
Sr ×1 at 0.1546 0.9389 0.3510
Sr ×1 at 0.4232 0.6281 0.9026
Sr ×1 at 0.3784 0.0763 0.5955
Nd ×1 at 0.6464 0.7632 0.1386
Nd ×1 at 0.0907 0.9768 0.0138
Nd ×1 at 0.3211 0.5465 0.5957
Nd ×1 at 0.9117 0.4407 0.7715
Nd ×1 at 0.2118 0.5533 0.2746
Nd ×1 at 0.6099 0.1563 0.1915
Nd ×1 at 0.9499 0.8478 0.7540
Nd ×1 at 0.6779 0.7586 0.4683
O ×1 at 0.8819 0.8547 0.2483
O ×1 at 0.7221 0.0800 0.6491
O ×1 at 0.1923 0.3781 0.5116
O ×1 at 0.4641 0.0142 0.3898
O ×1 at 0.3653 0.3998 0.1413
O ×1 at 0.3696 0.0468 0.0972
O ×1 at 0.4428 0.6725 0.3658
O ×1 at 0.2516 0.4097 0.8275
O ×1 at 0.6831 0.4648 0.6226
O ×1 at 0.8766 0.1846 0.2854
O ×1 at 0.8221 0.2367 0.9637
O ×1 at 0.9572 0.7109 0.5920
O ×1 at 0.9001 0.5294 0.2360
O ×1 at 0.8153 0.9061 0.9517
O ×1 at 0.7999 0.6131 0.8896
O ×1 at 0.3390 0.7334 0.0852
O ×1 at 0.3542 0.7707 0.6323
O ×1 at 0.2041 0.9565 0.8110
Volume 275.4 Å³ per formula unit, formation energy -5143 kJ/mol

Mn2S3O12
Space group C2/c (No. 15), 68 atoms in the conventional cell
Cell: a = 12.686 Å, b = 7.883 Å, c = 8.991 Å, β = 118.14 °
Mn ×8 at 0.3780 0.7550 0.9768
S ×8 at 0.3516 0.1308 0.8356
S ×4 at 0.5000 0.5511 0.7500
O ×8 at 0.0862 0.9415 0.8875
O ×8 at 0.3255 0.2512 0.9295
O ×8 at 0.3155 0.9551 0.8493
O ×8 at 0.2865 0.1658 0.6470
O ×8 at 0.4327 0.6537 0.8095
O ×8 at 0.4804 0.1255 0.8788
Volume 198.2 Å³ per formula unit, formation energy -2666 kJ/mol

TiS
Space group P4/nmm (No. 129), 4 atoms in the conventional cell, origin choice 2
Cell: a = 3.373 Å, c = 5.372 Å
Ti ×2 at 0.7500 0.7500 0.3258
S ×2 at 0.7500 0.7500 0.7886
Volume 30.6 Å³ per formula unit
Same arrangement of atoms: ZrSe, ZrS

H8NF5
Space group I4_1/a (No. 88), 56 atoms in the conventional cell, origin choice 2
Cell: a = 6.302 Å, c = 13.475 Å
H ×16 at 0.0890 0.8483 0.4185
H ×16 at 0.6480 0.3701 0.4391
N ×4 at 0.5000 0.2500 0.8750
F ×16 at 0.7458 0.4477 0.4801
F ×4 at 0.5000 0.2500 0.3750
Volume 133.8 Å³ per formula unit, formation energy -1880 kJ/mol

CdSiO3
Space group P2_1/c (No. 14), 60 atoms in the conventional cell
Cell: a = 6.927 Å, b = 7.239 Å, c = 15.003 Å, β = 94.84 °
Cd ×4 at 0.5119 0.6241 0.7487
Cd ×4 at 0.7497 0.3721 0.5994
Cd ×4 at 0.2467 0.3797 0.8982
Si ×4 at 0.7399 0.4106 0.9104
Si ×4 at 0.7390 0.8385 0.9101
Si ×4 at 0.0455 0.8765 0.1989
O ×4 at 0.2005 0.3758 0.0997
O ×4 at 0.9175 0.5551 0.3660
O ×4 at 0.7257 0.6202 0.5136
O ×4 at 0.4576 0.1237 0.1539
O ×4 at 0.4582 0.8706 0.6516
O ×4 at 0.8156 0.8748 0.2048
O ×4 at 0.9170 0.1978 0.3666
O ×4 at 0.1960 0.8761 0.2864
O ×4 at 0.2690 0.8711 0.4851
Volume 62.5 Å³ per formula unit, formation energy -1202 kJ/mol

LiPtO2
Space group C2 (No. 5), 24 atoms in the conventional cell
Cell: a = 5.662 Å, b = 9.050 Å, c = 5.367 Å, β = 117.10 °
Li ×2 at 0.0000 0.6747 0.5000
Li ×2 at 0.0000 0.3409 0.5000
Li ×2 at 0.0000 0.9782 0.5000
Pt ×2 at 0.0000 0.8357 0.0000
Pt ×2 at 0.0000 0.1683 0.0000
Pt ×2 at 0.0000 0.4974 0.0000
O ×4 at 0.7390 0.6672 0.7950
O ×4 at 0.1978 0.3311 0.2720
O ×4 at 0.2739 0.5045 0.7512
Volume 40.8 Å³ per formula unit, formation energy -381 kJ/mol

Na3H5SiO6
Space group Pbca (No. 61), 120 atoms in the conventional cell
Cell: a = 6.044 Å, b = 10.403 Å, c = 18.571 Å
Na ×8 at 0.7835 0.5054 0.6811
Na ×8 at 0.9738 0.7828 0.6074
Na ×8 at 0.2623 0.4502 0.4855
Si ×8 at 0.2709 0.5694 0.6284
H ×8 at 0.1818 0.3911 0.6877
H ×8 at 0.1083 0.6682 0.5020
H ×8 at 0.5222 0.7642 0.5705
H ×8 at 0.5754 0.7297 0.6878
H ×8 at 0.2527 0.7303 0.7483
O ×8 at 0.4833 0.4951 0.5974
O ×8 at 0.3206 0.7131 0.6586
O ×8 at 0.0684 0.5751 0.5713
O ×8 at 0.1736 0.4823 0.6993
O ×8 at 0.6440 0.7678 0.5364
O ×8 at 0.7350 0.7415 0.6993
Volume 146.0 Å³ per formula unit, formation energy -2657 kJ/mol

CuNdTeO
Space group P4/nmm (No. 129), 8 atoms in the conventional cell, origin choice 2
Cell: a = 4.065 Å, c = 9.263 Å
Nd ×2 at 0.7500 0.7500 0.3763
Cu ×2 at 0.7500 0.2500 0.0000
Te ×2 at 0.2500 0.2500 0.1832
O ×2 at 0.7500 0.2500 0.5000
Volume 76.5 Å³ per formula unit, formation energy -814 kJ/mol